Ba2TbZrO6 polymorphs (calculated, ±1.5 kcal/mol)

a) Fm-3m, 151.8 Å³ per formula unit, energy above the lowest 0.0 kcal/mol
   Ba: 12 O at 2.99 Å
   Tb: 6 O at 2.14 Å
   Zr: 6 O at 2.09 Å
   O: 1 Zr at 2.09 Å, 1 Tb at 2.14 Å, 4 Ba at 2.99 Å

b) Pn-3, 151.7 Å³ per formula unit, energy above the lowest 0.0 kcal/mol
   Ba: 12 O at 2.99 Å
   Ba: 12 O at 2.90–3.08 Å
   Tb: 6 O at 2.15 Å
   Zr: 6 O at 2.09 Å
   O: 1 Zr at 2.09 Å, 1 Tb at 2.15 Å, 4 Ba at 2.90–3.08 Å


Tc polymorphs (±0.15 kcal/mol)

1) Fm-3m, 14.3 Å³ per formula unit, relative energy 1.4 kcal/mol; a = 3.850 Å
   Tc (0.000, 0.000, 0.000): 12 Tc at 2.72 Å
2) P6_3/mmc, 14.2 Å³ per formula unit, relative energy 0.0 kcal/mol; a = 2.739 Å, c = 4.371 Å
   Tc (0.333, 0.667, 0.250): 12 Tc at 2.70–2.74 Å
3) P6_3/mmc, 14.2 Å³ per formula unit, relative energy 0.2 kcal/mol; a = 2.737 Å, c = 8.765 Å
   Tc (0.000, 0.000, 0.000): 12 Tc at 2.70–2.74 Å
   Tc (0.333, 0.667, 0.250): 12 Tc at 2.70–2.74 Å